## Crystal structures (computed, ±0.07 eV per atom)

SmPa
Space group P-6m2 (No. 187), 2 atoms in the conventional cell
Cell: a = 3.299 Å, c = 5.822 Å
Sm ×1 at 0.0000 0.0000 0.0000; neighbours 6 Sm at 3.30 Å, 12 Pa at 3.48–4.79 Å
Pa ×1 at 0.3333 0.6667 0.5000; neighbours 6 Pa at 3.30 Å, 12 Sm at 3.48–4.79 Å
Volume 54.9 Å³ per formula unit, formation energy 0.29 eV per formula unit
Same arrangement of atoms: PaTi

---

Li9Fe3P8O29
Space group P-3c1 (No. 165), 98 atoms in the conventional cell
Cell: a = 9.679 Å, c = 13.526 Å
Li ×12 at 0.9005 0.2354 0.5631; neighbours 4 O at 1.93–2.03 Å
Li ×4 at 0.6667 0.3333 0.3796; neighbours 4 O at 1.81–2.12 Å
Li ×2 at 0.0000 0.0000 0.5000; neighbours 6 O at 2.37 Å
Fe ×6 at 0.5668 0.0000 0.2500; neighbours 6 O at 1.99 Å
P ×12 at 0.7741 0.6851 0.3448; neighbours 4 O at 1.50–1.59 Å
P ×4 at 0.3333 0.6667 0.3760; neighbours 4 O at 1.50–1.55 Å
O ×12 at 0.0051 0.2290 0.4341; neighbours 1 P at 1.50 Å, 3 Li at 1.93–2.37 Å
O ×12 at 0.4797 0.1076 0.3335; neighbours 1 P at 1.52 Å, 1 Fe at 1.99 Å, 1 Li at 2.12 Å
O ×12 at 0.5106 0.3201 0.1634; neighbours 1 P at 1.55 Å, 1 Fe at 1.99 Å, 1 Li at 2.00 Å
O ×4 at 0.6667 0.3333 0.0132; neighbours 1 P at 1.50 Å, 1 Li at 1.81 Å
O ×12 at 0.0765 0.3283 0.6546; neighbours 1 P at 1.52 Å, 1 Li at 1.93 Å, 1 Fe at 2.00 Å
O ×6 at 0.0000 0.2116 0.2500; neighbours 2 P at 1.59 Å
Volume 548.7 Å³ per formula unit, formation energy -122.67 eV per formula unit
Same arrangement of atoms: Li9Ga3P8O29, Li9Cu3P8O29, Li9V3P8O29, Li9Co3P8O29

---

BaMo2P3O12
Space group P-1 (No. 2), 36 atoms in the conventional cell
Cell: a = 8.359 Å, b = 8.372 Å, c = 9.290 Å, α = 63.30 °, β = 89.88 °, γ = 60.13 °
Ba ×1 at 0.5000 0.0000 0.5000; neighbours 12 O at 2.77–3.51 Å
Ba ×1 at 0.0000 0.0000 0.0000; neighbours 12 O at 2.71–3.28 Å
Mo ×2 at 0.6518 0.6951 0.9565; neighbours 6 O at 2.08–2.10 Å
Mo ×2 at 0.8523 0.2971 0.5543; neighbours 6 O at 1.97–2.06 Å
P ×2 at 0.7508 0.2120 0.2489; neighbours 4 O at 1.52–1.54 Å
P ×2 at 0.4620 0.7871 0.2504; neighbours 4 O at 1.52–1.55 Å
P ×2 at 0.0369 0.5009 0.2497; neighbours 4 O at 1.52–1.54 Å
O ×2 at 0.4680 0.7486 0.1047; neighbours 1 P at 1.52 Å, 1 Mo at 2.08 Å, 1 Ba at 3.26 Å
O ×2 at 0.8529 0.6762 0.1058; neighbours 1 P at 1.52 Å, 1 Mo at 2.08 Å, 1 Ba at 3.28 Å
O ×2 at 0.7819 0.3646 0.1026; neighbours 1 P at 1.52 Å, 1 Mo at 2.08 Å, 1 Ba at 3.26 Å
O ×2 at 0.0109 0.3719 0.4177; neighbours 1 P at 1.54 Å, 1 Mo at 1.97 Å, 1 Ba at 3.49 Å
O ×2 at 0.7924 0.2010 0.4149; neighbours 1 P at 1.53 Å, 1 Mo at 1.98 Å, 1 Ba at 3.51 Å
O ×2 at 0.6165 0.5967 0.4159; neighbours 1 P at 1.53 Å, 1 Mo at 2.00 Å, 1 Ba at 3.47 Å
O ×2 at 0.4538 0.7341 0.7850; neighbours 1 P at 1.53 Å, 1 Mo at 2.10 Å, 1 Ba at 2.77 Å
O ×2 at 0.5240 0.0237 0.7872; neighbours 1 P at 1.53 Å, 1 Mo at 2.09 Å, 1 Ba at 2.78 Å
O ×2 at 0.8125 0.6668 0.7859; neighbours 1 P at 1.52 Å, 1 Mo at 2.09 Å, 1 Ba at 2.79 Å
O ×2 at 0.1075 0.0146 0.7211; neighbours 1 P at 1.54 Å, 1 Mo at 2.06 Å, 1 Ba at 2.71 Å
O ×2 at 0.7356 0.1613 0.7184; neighbours 1 P at 1.55 Å, 1 Mo at 2.03 Å, 1 Ba at 2.73 Å
O ×2 at 0.8807 0.3851 0.7189; neighbours 1 P at 1.54 Å, 1 Mo at 2.03 Å, 1 Ba at 2.73 Å
Volume 241.3 Å³ per formula unit, formation energy -44.80 eV per formula unit

---

Cu7Y4O16
Space group P-1 (No. 2), 54 atoms in the conventional cell
Cell: a = 6.138 Å, b = 9.958 Å, c = 10.107 Å, α = 101.13 °, β = 97.04 °, γ = 97.34 °
Y ×2 at 0.3975 0.3139 0.9680; neighbours 8 O at 2.27–2.42 Å
Y ×2 at 0.1542 0.8105 0.2192; neighbours 8 O at 2.25–2.45 Å
Y ×2 at 0.9104 0.3052 0.4729; neighbours 8 O at 2.27–2.45 Å
Y ×2 at 0.3453 0.1837 0.2847; neighbours 8 O at 2.22–2.42 Å
Cu ×2 at 0.1387 0.7510 0.8771; neighbours 4 O at 1.79–1.89 Å
Cu ×1 at 0.0000 0.0000 0.0000; neighbours 4 O at 1.81–1.85 Å
Cu ×2 at 0.7477 0.5006 0.2502; neighbours 4 O at 1.81–1.87 Å
Cu ×2 at 0.6381 0.7492 0.3738; neighbours 4 O at 1.81–1.92 Å
Cu ×1 at 0.5000 0.0000 0.0000; neighbours 4 O at 1.90–1.92 Å
Cu ×2 at 0.2391 0.5000 0.2416; neighbours 4 O at 1.85 Å
Cu ×2 at 0.7657 0.0000 0.2607; neighbours 4 O at 1.84–1.86 Å
Cu ×1 at 0.5000 0.5000 0.5000; neighbours 4 O at 1.92–1.94 Å
Cu ×1 at 0.5000 0.0000 0.5000; neighbours 4 O at 1.80–1.85 Å
O ×2 at 0.2281 0.6791 0.0201; neighbours 1 Cu at 1.79 Å, 2 Y at 2.28–2.31 Å
O ×2 at 0.7432 0.0122 0.8980; neighbours 2 Cu at 1.81–1.92 Å, 2 Y at 2.37 Å
O ×2 at 0.4815 0.5136 0.1489; neighbours 2 Cu at 1.85 Å, 2 Y at 2.36–2.38 Å
O ×2 at 0.5691 0.1810 0.1122; neighbours 2 Cu at 1.82–1.90 Å, 2 Y at 2.35–2.39 Å
O ×2 at 0.1424 0.1008 0.8913; neighbours 2 Cu at 1.85 Å, 2 Y at 2.37–2.40 Å
O ×2 at 0.3283 0.6749 0.3535; neighbours 2 Cu at 1.86–1.92 Å, 2 Y at 2.35–2.42 Å
O ×2 at 0.8826 0.6128 0.1534; neighbours 1 Cu at 1.81 Å, 2 Y at 2.27–2.34 Å
O ×2 at 0.6143 0.3883 0.3552; neighbours 2 Cu at 1.87–1.92 Å, 2 Y at 2.37 Å
O ×2 at 0.1670 0.3195 0.1421; neighbours 2 Cu at 1.85–1.89 Å, 2 Y at 2.39–2.42 Å
O ×2 at 0.9536 0.1618 0.2649; neighbours 2 Cu at 1.85–1.88 Å, 2 Y at 2.37 Å
O ×2 at 0.0131 0.4841 0.3473; neighbours 2 Cu at 1.84–1.86 Å, 2 Y at 2.44 Å
O ×2 at 0.7129 0.6656 0.5147; neighbours 2 Cu at 1.82–1.94 Å, 2 Y at 2.28–2.37 Å
O ×2 at 0.5602 0.8414 0.2395; neighbours 2 Cu at 1.83–1.85 Å, 2 Y at 2.42–2.45 Å
O ×2 at 0.2583 0.0054 0.3811; neighbours 1 Cu at 1.80 Å, 2 Y at 2.22–2.25 Å
O ×2 at 0.0722 0.1790 0.6099; neighbours 1 Cu at 1.81 Å, 2 Y at 2.27–2.34 Å
O ×2 at 0.6521 0.1052 0.3983; neighbours 2 Cu at 1.84 Å, 2 Y at 2.32–2.38 Å
Volume 297.1 Å³ per formula unit, formation energy -50.59 eV per formula unit

---

CoPbP2O7
Space group P2_1/c (No. 14), 44 atoms in the conventional cell
Cell: a = 5.314 Å, b = 8.270 Å, c = 13.795 Å, β = 112.46 °
Co ×4 at 0.5712 0.1468 0.8938; neighbours 5 O at 2.00–2.12 Å
P ×4 at 0.1999 0.2001 0.0185; neighbours 4 O at 1.52–1.60 Å
P ×4 at 0.4130 0.4636 0.1640; neighbours 4 O at 1.51–1.59 Å
Pb ×4 at 0.9313 0.3265 0.7214; neighbours 8 O at 2.42–2.86 Å
O ×4 at 0.9233 0.1672 0.0228; neighbours 1 P at 1.52 Å, 1 Co at 2.04 Å, 1 Pb at 2.72 Å
O ×4 at 0.2086 0.1866 0.9101; neighbours 1 P at 1.52 Å, 1 Co at 2.05 Å, 1 Pb at 2.71 Å
O ×4 at 0.4232 0.0996 0.0996; neighbours 1 P at 1.53 Å, 1 Co at 2.04 Å, 1 Pb at 2.65 Å
O ×4 at 0.2718 0.3860 0.0501; neighbours 2 P at 1.59 Å
O ×4 at 0.3339 0.6402 0.1527; neighbours 1 P at 1.51 Å, 1 Co at 2.00 Å, 1 Pb at 2.64 Å
O ×4 at 0.2945 0.3815 0.2362; neighbours 1 P at 1.53 Å, 1 Co at 2.12 Å, 2 Pb at 2.53–2.86 Å
O ×4 at 0.7167 0.4357 0.2004; neighbours 1 P at 1.51 Å, 2 Pb at 2.42–2.64 Å
Volume 140.1 Å³ per formula unit, formation energy -23.88 eV per formula unit

---

Na3Ca3AlSb4
Space group P6_3mc (No. 186), 22 atoms in the conventional cell
Cell: a = 9.961 Å, c = 7.556 Å
Na ×6 at 0.1405 0.2811 0.0518; neighbours 4 Sb at 3.00–3.35 Å, 4 Ca at 3.55–3.86 Å
Ca ×6 at 0.5211 0.0422 0.2312; neighbours 6 Sb at 3.22–3.69 Å, 1 Al at 3.37 Å, 4 Na at 3.55–3.86 Å, 4 Ca at 3.85–4.35 Å
Al ×2 at 0.3333 0.6667 0.3556; neighbours 4 Sb at 2.64–2.70 Å, 3 Ca at 3.37 Å
Sb ×6 at 0.1875 0.3751 0.4610; neighbours 1 Al at 2.64 Å, 3 Na at 3.00–3.20 Å, 4 Ca at 3.24–3.42 Å
Sb ×2 at 0.3333 0.6667 0.9981; neighbours 1 Al at 2.70 Å, 6 Ca at 3.22–3.69 Å, 3 Na at 3.35 Å
Volume 324.6 Å³ per formula unit, formation energy -9.20 eV per formula unit

---

Tb3Rh2Ge2
Space group Pbcm (No. 57), 28 atoms in the conventional cell
Cell: a = 5.542 Å, b = 7.758 Å, c = 13.191 Å
Tb ×4 at 0.1305 0.2590 0.2500; neighbours 5 Ge at 2.99–3.30 Å, 4 Rh at 3.02–3.05 Å, 8 Tb at 3.51–4.14 Å
Tb ×8 at 0.6443 0.3967 0.1006; neighbours 4 Rh at 2.87–3.07 Å, 5 Ge at 2.97–3.34 Å, 8 Tb at 3.49–4.20 Å
Ge ×4 at 0.6321 0.1101 0.2500; neighbours 2 Rh at 2.54 Å, 7 Tb at 2.97–3.02 Å
Ge ×4 at 0.1574 0.2500 0.0000; neighbours 4 Rh at 2.56 Å, 8 Tb at 3.22–3.34 Å
Rh ×8 at 0.8722 0.0404 0.0915; neighbours 3 Ge at 2.54–2.57 Å, 1 Rh at 2.87 Å, 6 Tb at 2.87–3.07 Å
Volume 141.8 Å³ per formula unit, formation energy -6.90 eV per formula unit

---

Re3Fe2
Space group P4_132 (No. 213), 20 atoms in the conventional cell
Cell: a = 6.385 Å
Fe ×8 at 0.6910 0.3090 0.8090; neighbours 3 Fe at 2.41 Å, 9 Re at 2.58–2.70 Å
Re ×12 at 0.3015 0.4485 0.8750; neighbours 6 Fe at 2.58–2.70 Å, 8 Re at 2.65–3.33 Å
Volume 65.1 Å³ per formula unit, formation energy 0.28 eV per formula unit
Same arrangement of atoms: V3Ga2, Nb3Au2